Crystal structures (calculated, from a machine-learned potential, ±5 kJ/mol per atom)

KAl2H5P2O11
Space group P2_1/c (No. 14), 84 atoms in the conventional cell
Cell: a = 9.450 Å, b = 9.391 Å, c = 11.752 Å, β = 128.38 °
K ×4 at 0.1194 0.8036 0.0183; neighbours 10 O at 2.72–3.47 Å
Al ×4 at 0.5211 0.4522 0.8924; neighbours 6 O at 1.84–2.04 Å
Al ×4 at 0.7906 0.7758 0.1000; neighbours 6 O at 1.82–2.18 Å
P ×4 at 0.1476 0.9741 0.2939; neighbours 4 O at 1.51–1.54 Å
P ×4 at 0.6591 0.8177 0.2904; neighbours 4 O at 1.52–1.55 Å
H ×4 at 0.4555 0.6996 0.9287; neighbours 1 O at 0.98 Å
H ×4 at 0.6527 0.0217 0.0506; neighbours 1 O at 0.98 Å
H ×4 at 0.5758 0.9681 0.8913; neighbours 1 O at 0.98 Å
H ×4 at 0.3024 0.9120 0.7617; neighbours 1 O at 0.97 Å
H ×4 at 0.1482 0.8581 0.7648; neighbours 1 O at 0.98 Å
O ×4 at 0.2440 0.9097 0.4454; neighbours 1 P at 1.53 Å, 1 Al at 1.86 Å, 1 K at 2.72 Å
O ×4 at 0.9953 0.8815 0.1756; neighbours 1 P at 1.51 Å, 1 Al at 1.84 Å, 2 K at 2.83–3.47 Å
O ×4 at 0.2806 0.9927 0.2606; neighbours 1 P at 1.54 Å, 1 Al at 1.86 Å, 1 K at 2.86 Å
O ×4 at 0.9293 0.6208 0.2114; neighbours 1 P at 1.54 Å, 1 Al at 1.85 Å, 1 K at 2.95 Å
O ×4 at 0.7853 0.7666 0.4463; neighbours 1 P at 1.52 Å, 1 Al at 1.82 Å, 1 K at 2.79 Å
O ×4 at 0.5829 0.9657 0.2847; neighbours 1 P at 1.55 Å, 1 Al at 1.86 Å
O ×4 at 0.4980 0.7188 0.1925; neighbours 1 P at 1.53 Å, 1 Al at 1.84 Å, 1 K at 2.92 Å
O ×4 at 0.7680 0.8343 0.2363; neighbours 1 P at 1.52 Å, 1 Al at 1.83 Å, 1 K at 3.17 Å
O ×4 at 0.5561 0.6371 0.9983; neighbours 1 H at 0.98 Å, 3 Al at 2.01–2.18 Å
O ×4 at 0.6431 0.9410 0.9931; neighbours 2 H at 0.98 Å, 1 Al at 1.94 Å, 1 K at 3.34 Å
O ×4 at 0.2774 0.8500 0.8135; neighbours 2 H at 0.97 Å, 1 K at 3.15 Å
Volume 204.4 Å³ per formula unit, formation energy -4742 kJ/mol

SmOs2B2
Space group Fddd (No. 70), 40 atoms in the conventional cell, origin choice 2
Cell: a = 6.584 Å, b = 8.990 Å, c = 9.921 Å
Sm ×8 at 0.8750 0.8750 0.8750; neighbours 6 B at 2.80–3.03 Å, 10 Os at 3.01–3.61 Å, 4 Sm at 3.73 Å
B ×16 at 0.8750 0.0638 0.3750; neighbours 4 Os at 2.07–2.17 Å, 3 Sm at 2.80–3.03 Å
Os ×16 at 0.6250 0.6250 0.4886; neighbours 4 B at 2.07–2.17 Å, 3 Os at 2.71–2.80 Å, 5 Sm at 3.01–3.61 Å
Volume 73.4 Å³ per formula unit, formation energy -190 kJ/mol

Li4Co3Cu3V2O16
Space group P1 (No. 1), 28 atoms in the conventional cell
Cell: a = 5.641 Å, b = 5.692 Å, c = 9.219 Å, α = 92.31 °, β = 90.09 °, γ = 119.13 °
Li ×1 at 0.6656 0.3249 0.8981; neighbours 4 O at 1.91–1.95 Å
Li ×1 at 0.0092 0.9979 0.9924; neighbours 4 O at 1.76–1.95 Å
Li ×1 at 0.0072 0.9960 0.4936; neighbours 4 O at 1.74–1.97 Å
Li ×1 at 0.3343 0.6757 0.4005; neighbours 4 O at 1.89–1.99 Å
V ×1 at 0.6612 0.3295 0.4984; neighbours 6 O at 1.70–2.07 Å
V ×1 at 0.3357 0.6464 0.9990; neighbours 6 O at 1.72–2.19 Å
Co ×1 at 0.3452 0.1734 0.2154; neighbours 6 O at 1.84–2.02 Å
Co ×1 at 0.1671 0.3419 0.7143; neighbours 6 O at 1.84–1.99 Å
Co ×1 at 0.1720 0.8313 0.7158; neighbours 6 O at 1.87–2.03 Å
Cu ×1 at 0.8369 0.1791 0.2177; neighbours 6 O at 1.89–2.15 Å
Cu ×1 at 0.8312 0.6603 0.2160; neighbours 6 O at 1.89–2.13 Å
Cu ×1 at 0.6605 0.8232 0.7140; neighbours 6 O at 1.83–2.35 Å
O ×1 at 0.8519 0.2127 0.5794; neighbours 1 V at 1.70 Å, 1 Li at 1.97 Å, 1 Co at 1.97 Å, 1 Cu at 2.35 Å
O ×1 at 0.9594 0.4947 0.3529; neighbours 1 Li at 1.89 Å, 2 Cu at 1.94–1.97 Å, 1 V at 2.02 Å
O ×1 at 0.6578 0.3247 0.1095; neighbours 1 Co at 1.84 Å, 2 Cu at 1.89 Å, 1 Li at 1.95 Å
O ×1 at 0.0129 0.0102 0.3055; neighbours 1 Li at 1.74 Å, 1 Co at 1.85 Å, 2 Cu at 1.89 Å
O ×1 at 0.9973 0.0113 0.8027; neighbours 1 Li at 1.76 Å, 1 Cu at 1.84 Å, 2 Co at 1.87–1.89 Å
O ×1 at 0.8281 0.6713 0.5928; neighbours 1 V at 1.87 Å, 1 Li at 1.90 Å, 1 Cu at 1.90 Å, 1 Co at 2.02 Å
O ×1 at 0.5127 0.0473 0.3425; neighbours 1 Co at 1.87 Å, 1 Li at 1.95 Å, 1 V at 1.96 Å, 1 Cu at 1.99 Å
O ×1 at 0.5054 0.4722 0.3429; neighbours 1 Co at 1.85 Å, 1 Li at 1.90 Å, 1 Cu at 2.02 Å, 1 V at 2.07 Å
O ×1 at 0.6544 0.8191 0.0800; neighbours 1 V at 1.72 Å, 1 Li at 1.95 Å, 2 Cu at 2.08–2.15 Å
O ×1 at 0.3447 0.1682 0.5998; neighbours 1 V at 1.84 Å, 1 Li at 1.91 Å, 2 Co at 1.99–2.03 Å
O ×1 at 0.4365 0.4740 0.8554; neighbours 1 Co at 1.84 Å, 1 V at 1.87 Å, 1 Li at 1.91 Å, 1 Cu at 2.24 Å
O ×1 at 0.4831 0.9532 0.8358; neighbours 1 Cu at 1.86 Å, 1 Co at 1.88 Å, 1 Li at 1.91 Å, 1 V at 2.19 Å
O ×1 at 0.3348 0.6565 0.6153; neighbours 1 Cu at 1.83 Å, 2 Co at 1.85–1.87 Å, 1 Li at 1.99 Å
O ×1 at 0.1745 0.3407 0.0990; neighbours 1 V at 1.82 Å, 1 Li at 1.93 Å, 1 Co at 1.99 Å, 1 Cu at 2.01 Å
O ×1 at 0.0378 0.5298 0.8325; neighbours 2 Co at 1.88 Å, 1 Li at 1.95 Å, 1 V at 2.11 Å
O ×1 at 0.1825 0.8340 0.0865; neighbours 1 V at 1.84 Å, 1 Li at 1.88 Å, 1 Co at 2.02 Å, 1 Cu at 2.13 Å
Volume 258.3 Å³ per formula unit, formation energy -4222 kJ/mol

Cs2TlAlF6
Space group Fm-3m (No. 225), 40 atoms in the conventional cell
Cell: a = 8.976 Å
Cs ×8 at 0.2500 0.2500 0.7500; neighbours 12 F at 3.20 Å
Al ×4 at 0.5000 0.0000 0.5000; neighbours 6 F at 1.81 Å
Tl ×4 at 0.5000 0.0000 0.0000; neighbours 6 F at 2.67 Å
F ×24 at 0.2020 0.0000 0.0000; neighbours 1 Al at 1.81 Å, 1 Tl at 2.67 Å, 4 Cs at 3.20 Å
Volume 180.8 Å³ per formula unit, formation energy -3089 kJ/mol
Same arrangement of atoms: Rb2KVF6, Ba2LaCrO6, Cs2RbAlF6, Cs2RbAsF6

Li3TiSi6O15
Space group Cmce (No. 64), 200 atoms in the conventional cell
Cell: a = 13.967 Å, b = 16.757 Å, c = 10.085 Å
Li ×8 at 0.7378 0.0000 0.5000; neighbours 4 O at 1.97–2.00 Å
Li ×8 at 0.7500 0.7689 0.7500; neighbours 2 O at 1.92 Å
Li ×8 at 0.0000 0.4435 0.3271; neighbours 4 O at 1.99–2.29 Å
Ti ×8 at 0.7500 0.0935 0.7500; neighbours 6 O at 1.98–2.12 Å
Si ×16 at 0.6157 0.0755 0.3075; neighbours 4 O at 1.59–1.62 Å
Si ×16 at 0.8914 0.3764 0.9842; neighbours 4 O at 1.58–1.64 Å
Si ×16 at 0.8906 0.1926 0.9578; neighbours 4 O at 1.58–1.66 Å
O ×16 at 0.6487 0.8601 0.5819; neighbours 2 Si at 1.62 Å
O ×16 at 0.6491 0.1140 0.1677; neighbours 2 Si at 1.62–1.64 Å
O ×16 at 0.6543 0.0114 0.6600; neighbours 1 Si at 1.59 Å, 2 Li at 2.00–2.29 Å, 1 Ti at 2.12 Å
O ×16 at 0.6757 0.0775 0.9154; neighbours 1 Si at 1.58 Å, 1 Li at 1.97 Å, 1 Ti at 1.98 Å
O ×16 at 0.8258 0.1864 0.8300; neighbours 1 Si at 1.58 Å, 1 Li at 1.92 Å, 1 Ti at 2.05 Å
O ×16 at 0.8951 0.2820 0.0148; neighbours 2 Si at 1.61 Å
O ×8 at 0.0000 0.9098 0.5099; neighbours 2 Si at 1.62 Å
O ×8 at 0.0000 0.1599 0.9246; neighbours 2 Si at 1.66 Å, 1 Li at 1.99 Å
O ×8 at 0.0000 0.4340 0.6907; neighbours 2 Si at 1.62 Å, 1 Li at 2.06 Å
Volume 295.1 Å³ per formula unit, formation energy -7333 kJ/mol

Mn2VO4
Space group R3m (No. 160), 42 atoms in the conventional cell
Cell: a = 6.035 Å, c = 14.972 Å
Mn ×9 at 0.1656 0.3312 0.4568; neighbours 6 O at 2.02–2.19 Å
Mn ×3 at 0.6667 0.3333 0.5894; neighbours 4 O at 1.96–2.02 Å
V ×3 at 0.0000 0.0000 0.6168; neighbours 6 O at 1.86–2.14 Å
V ×3 at 0.3333 0.6667 0.6618; neighbours 4 O at 1.80–1.85 Å
O ×9 at 0.2979 0.1489 0.5487; neighbours 1 V at 1.86 Å, 3 Mn at 2.02–2.15 Å
O ×3 at 0.3333 0.6667 0.5418; neighbours 1 V at 1.80 Å, 3 Mn at 2.17 Å
O ×9 at 0.4989 0.5011 0.3677; neighbours 2 V at 1.85–2.14 Å, 2 Mn at 2.19 Å
O ×3 at 0.0000 0.0000 0.3871; neighbours 4 Mn at 1.96–2.02 Å
Volume 78.7 Å³ per formula unit, formation energy -1487 kJ/mol
Same arrangement of atoms: MgAl2O4, MgGa2O4, MgCr2O4, NiGa2O4

NaInGeP2SO12
Space group Cc (No. 9), 72 atoms in the conventional cell
Cell: a = 14.023 Å, b = 8.087 Å, c = 8.967 Å, β = 120.24 °
Na ×4 at 0.8206 0.7702 0.5033; neighbours 6 O at 2.38–2.91 Å
In ×4 at 0.0974 0.2632 0.0532; neighbours 6 O at 2.06–2.18 Å
Ge ×4 at 0.8961 0.7496 0.9600; neighbours 6 O at 1.84–1.99 Å
P ×4 at 0.9850 0.4750 0.2549; neighbours 4 O at 1.50–1.56 Å
P ×4 at 0.8569 0.9252 0.2421; neighbours 4 O at 1.50–1.56 Å
S ×4 at 0.1471 0.8908 0.2526; neighbours 4 O at 1.45–1.48 Å
O ×4 at 0.8997 0.5912 0.1094; neighbours 1 P at 1.56 Å, 1 Ge at 1.84 Å
O ×4 at 0.0541 0.8175 0.0949; neighbours 1 S at 1.48 Å, 1 Ge at 1.99 Å
O ×4 at 0.8622 0.9122 0.0731; neighbours 1 P at 1.56 Å, 1 Ge at 1.86 Å, 1 Na at 2.64 Å
O ×4 at 0.0894 0.4346 0.8768; neighbours 1 P at 1.50 Å, 1 In at 2.06 Å
O ×4 at 0.9375 0.1823 0.8870; neighbours 1 P at 1.50 Å, 1 In at 2.08 Å, 1 Na at 2.38 Å
O ×4 at 0.1247 0.0896 0.8926; neighbours 1 S at 1.45 Å, 1 In at 2.18 Å
O ×4 at 0.9235 0.5825 0.8477; neighbours 1 P at 1.54 Å, 1 Ge at 1.84 Å
O ×4 at 0.8836 0.8894 0.7884; neighbours 1 P at 1.55 Å, 1 Ge at 1.85 Å, 1 Na at 2.44 Å
O ×4 at 0.2402 0.2235 0.8001; neighbours 1 S at 1.48 Å, 1 Ge at 1.93 Å
O ×4 at 0.0108 0.3273 0.1782; neighbours 1 P at 1.51 Å, 1 In at 2.09 Å, 1 Na at 2.45 Å
O ×4 at 0.1768 0.0542 0.2181; neighbours 1 S at 1.46 Å, 1 In at 2.15 Å, 1 Na at 2.91 Å
O ×4 at 0.2443 0.3843 0.2174; neighbours 1 P at 1.52 Å, 1 In at 2.08 Å, 1 Na at 2.41 Å
Volume 219.6 Å³ per formula unit, formation energy -3688 kJ/mol

DyZr4O9
Space group Imm2 (No. 44), 28 atoms in the conventional cell
Cell: a = 3.506 Å, b = 18.470 Å, c = 5.145 Å
Dy ×2 at 0.5000 0.5000 0.5185; neighbours 6 O at 2.26–2.59 Å
Zr ×4 at 0.0000 0.8024 0.9864; neighbours 8 O at 2.13–2.29 Å
Zr ×4 at 0.0000 0.6083 0.9837; neighbours 7 O at 2.06–2.20 Å
O ×4 at 0.5000 0.5960 0.2383; neighbours 3 Zr at 2.20–2.27 Å, 1 Dy at 2.28 Å
O ×4 at 0.0000 0.7002 0.2376; neighbours 4 Zr at 2.14–2.29 Å
O ×4 at 0.0000 0.7028 0.7381; neighbours 4 Zr at 2.16–2.24 Å
O ×4 at 0.5000 0.6063 0.7378; neighbours 3 Zr at 2.13–2.16 Å, 1 Dy at 2.26 Å
O ×2 at 0.0000 0.5000 0.8878; neighbours 2 Zr at 2.06 Å, 2 Dy at 2.59 Å
Volume 166.6 Å³ per formula unit, formation energy -4958 kJ/mol